Relaxed crystal structures (calculated, ±0.03 eV per atom)

Cs2KPdF6
Space group I4/mmm (No. 139), 20 atoms in the conventional cell
Cell: a = 6.307 Å, c = 9.350 Å
Cs ×4 at 0.5000 0.0000 0.7500
K ×2 at 0.0000 0.0000 0.5000
Pd ×2 at 0.5000 0.5000 0.5000
F ×4 at 0.5000 0.5000 0.7312
F ×8 at 0.7821 0.7821 0.0000
Volume 186.0 Å³ per formula unit, formation energy -24.30 eV per formula unit
Same arrangement of atoms: Cs2KRuF6, Cs2NaNiF6, Cs2RbPdF6, Rb2NaPdF6

---

Cs2KPrF6
Space group Fm-3m (No. 225), 40 atoms in the conventional cell
Cell: a = 9.567 Å
Cs ×8 at 0.7500 0.2500 0.2500
K ×4 at 0.5000 0.0000 0.0000
Pr ×4 at 0.5000 0.0000 0.5000
F ×24 at 0.2363 0.0000 0.0000
Volume 218.9 Å³ per formula unit, formation energy -35.07 eV per formula unit
Same arrangement of atoms: Eu2CrSnO6, Sr2LaCrO6, Rb2NaGaBr6, Cs2NdAuCl6

---

Cs2KRhF6
Space group Fm-3m (No. 225), 40 atoms in the conventional cell
Cell: a = 8.985 Å
Cs ×8 at 0.2500 0.2500 0.2500
K ×4 at 0.0000 0.0000 0.0000
Rh ×4 at 0.5000 0.0000 0.0000
F ×24 at 0.7196 0.0000 0.0000
Volume 181.3 Å³ per formula unit, formation energy -26.16 eV per formula unit
Same arrangement of atoms: Ba2TmRuO6, Rb2TlCuF6, Ba2SmFeO6, Sr2CoLaO6

Cs2KRuF6
Space group I4/mmm (No. 139), 20 atoms in the conventional cell
Cell: a = 6.357 Å, c = 9.108 Å
Cs ×4 at 0.5000 0.0000 0.2500; neighbours 12 F at 3.19–3.21 Å
K ×2 at 0.0000 0.0000 0.5000; neighbours 6 F at 2.52 Å
Ru ×2 at 0.0000 0.0000 0.0000; neighbours 6 F at 1.97–2.03 Å
F ×8 at 0.7196 0.7196 0.5000; neighbours 1 Ru at 1.97 Å, 1 K at 2.52 Å, 4 Cs at 3.21 Å
F ×4 at 0.0000 0.0000 0.2230; neighbours 1 Ru at 2.03 Å, 1 K at 2.52 Å, 4 Cs at 3.19 Å
Volume 184.0 Å³ per formula unit, formation energy -26.08 eV per formula unit
Same arrangement of atoms: Rb2KNiF6, Cs2TlNbF6, Rb2AgMnF6, Sr2CoYO6

---

CsK2SbF6
Space group Fm-3m (No. 225), 40 atoms in the conventional cell
Cell: a = 9.824 Å
Cs ×4 at 0.5000 0.0000 0.0000; neighbours 6 F at 2.74 Å
K ×8 at 0.2500 0.7500 0.2500; neighbours 6 K at 4.91 Å
Sb ×4 at 0.5000 0.5000 0.0000; neighbours 6 F at 2.17 Å
F ×24 at 0.7207 0.5000 0.0000; neighbours 1 Sb at 2.17 Å, 1 Cs at 2.74 Å
Volume 237.0 Å³ per formula unit, formation energy -25.64 eV per formula unit